Relaxed crystal structure (computed, ±0.05 eV per atom)

La3Ge5
Space group Fdd2 (No. 43), 64 atoms in the conventional cell
Cell: a = 6.028 Å, b = 18.053 Å, c = 14.267 Å
La ×16 at 0.7509 0.0815 0.6933; neighbours 10 Ge at 3.11–3.45 Å, 8 La at 4.07–4.29 Å
La ×8 at 0.5000 0.0000 0.9486; neighbours 10 Ge at 3.14–3.41 Å, 8 La at 4.07–4.29 Å
Ge ×16 at 0.5167 0.1627 0.8618; neighbours 3 Ge at 2.52–2.61 Å, 6 La at 3.14–3.32 Å
Ge ×16 at 0.5266 0.3248 0.5368; neighbours 2 Ge at 2.52–2.61 Å, 6 La at 3.11–3.45 Å
Ge ×8 at 0.0000 0.5000 0.5093; neighbours 2 Ge at 2.57 Å, 6 La at 3.14–3.37 Å
Volume 194.1 Å³ per formula unit, formation energy -6.80 eV per formula unit


Relaxed crystal structures (±0.05 eV/atom)

Ni4Mo6CN
Space group C222_1 (No. 20), 48 atoms in the conventional cell
Cell: a = 9.371 Å, b = 9.397 Å, c = 6.632 Å
Ni ×8 at 0.1923 0.1247 0.0575; neighbours 3 Ni at 2.47 Å, 9 Mo at 2.71–2.83 Å
Ni ×8 at 0.8747 0.3075 0.6923; neighbours 3 Ni at 2.47 Å, 9 Mo at 2.72–2.82 Å
Mo ×8 at 0.2877 0.0862 0.6740; neighbours 1 C at 2.09 Å, 1 N at 2.09 Å, 6 Ni at 2.72–2.83 Å, 6 Mo at 2.76–2.84 Å
Mo ×8 at 0.9120 0.2117 0.0757; neighbours 1 N at 2.08 Å, 1 C at 2.08 Å, 6 Ni at 2.72–2.82 Å, 6 Mo at 2.76–2.84 Å
Mo ×4 at 0.0000 0.0473 0.7500; neighbours 2 N at 2.07 Å, 6 Ni at 2.74–2.82 Å, 6 Mo at 2.77–2.82 Å
Mo ×4 at 0.4492 0.0000 0.0000; neighbours 2 C at 2.10 Å, 6 Ni at 2.71–2.81 Å, 8 Mo at 2.76–3.45 Å
C ×4 at 0.0000 0.6267 0.7500; neighbours 6 Mo at 2.08–2.10 Å
N ×4 at 0.8766 0.0000 0.0000; neighbours 6 Mo at 2.07–2.09 Å
Volume 146.0 Å³ per formula unit, formation energy -0.181 eV/atom

PtBi2
Space group P-3m1 (No. 164), 3 atoms in the conventional cell
Cell: a = 4.037 Å, c = 5.512 Å
Bi ×2 at 0.6667 0.3333 0.2650; neighbours 3 Pt at 2.75 Å, 3 Bi at 3.48 Å
Pt ×1 at 0.0000 0.0000 0.0000; neighbours 6 Bi at 2.75 Å
Volume 77.8 Å³ per formula unit, formation energy -0.153 eV/atom

NaYTaP3O12
Space group R3c (No. 161), 108 atoms in the conventional cell
Cell: a = 8.890 Å, c = 22.279 Å
Na ×6 at 0.6667 0.3333 0.8328; neighbours 6 O at 2.40–2.60 Å
Y ×6 at 0.6667 0.3333 0.6937; neighbours 6 O at 2.13–2.21 Å
Ta ×6 at 0.6667 0.3333 0.9786; neighbours 6 O at 1.96–2.03 Å
P ×18 at 0.6105 0.6440 0.9172; neighbours 4 O at 1.48–1.59 Å
O ×18 at 0.5139 0.6400 0.9718; neighbours 1 P at 1.48 Å, 1 Y at 2.13 Å
O ×18 at 0.8013 0.9687 0.6928; neighbours 1 P at 1.59 Å, 1 Ta at 1.96 Å
O ×18 at 0.6771 0.1336 0.7495; neighbours 1 P at 1.50 Å, 1 Y at 2.21 Å, 1 Na at 2.60 Å
O ×18 at 0.6247 0.4765 0.9169; neighbours 1 P at 1.56 Å, 1 Ta at 2.03 Å, 1 Na at 2.40 Å
Volume 254.1 Å³ per formula unit, formation energy -2.899 eV/atom

Mo2C3N6
Space group R-3c (No. 167), 66 atoms in the conventional cell
Cell: a = 5.064 Å, c = 30.566 Å
Mo ×12 at 0.0000 0.0000 0.1668; neighbours 6 N at 2.11–2.14 Å
C ×18 at 0.0014 0.6681 0.0833; neighbours 2 N at 1.23 Å
N ×36 at 0.9938 0.6731 0.1234; neighbours 1 C at 1.23 Å, 2 Mo at 2.11–2.14 Å
Volume 113.2 Å³ per formula unit, formation energy 0.195 eV/atom

VH21C7N4Cl7
Space group C2/c (No. 15), 320 atoms in the conventional cell
Cell: a = 23.357 Å, b = 8.704 Å, c = 20.174 Å, β = 114.13 °
V ×8 at 0.9828 0.8304 0.2957; neighbours 3 N at 1.92 Å, 1 V at 2.29 Å, 3 Cl at 2.43–2.49 Å
H ×8 at 0.9275 0.8034 0.4114; neighbours 1 N at 1.03 Å
H ×8 at 0.9288 0.9129 0.4791; neighbours 1 N at 1.03 Å
H ×8 at 0.9238 0.6348 0.0793; neighbours 1 C at 1.08 Å
H ×8 at 0.8446 0.6996 0.0472; neighbours 1 C at 1.09 Å
H ×8 at 0.8633 0.5075 0.0782; neighbours 1 C at 1.09 Å
H ×8 at 0.7961 0.6774 0.1402; neighbours 1 C at 1.09 Å
H ×8 at 0.8492 0.6921 0.2335; neighbours 1 C at 1.08 Å
H ×8 at 0.8375 0.5123 0.1874; neighbours 1 C at 1.09 Å
H ×8 at 0.0194 0.3311 0.3248; neighbours 1 C at 1.09 Å
H ×8 at 0.9779 0.1706 0.3402; neighbours 1 C at 1.08 Å
H ×8 at 0.9393 0.3050 0.2686; neighbours 1 C at 1.09 Å
H ×8 at 0.8446 0.2204 0.2917; neighbours 1 C at 1.08 Å
H ×8 at 0.8746 0.4117 0.3213; neighbours 1 C at 1.08 Å
H ×8 at 0.8258 0.9798 0.1618; neighbours 1 C at 1.08 Å
H ×8 at 0.8739 0.9969 0.1109; neighbours 1 C at 1.09 Å
H ×8 at 0.9973 0.7020 0.5253; neighbours 1 C at 1.09 Å
H ×8 at 0.9329 0.5757 0.4808; neighbours 1 C at 1.09 Å
H ×8 at 0.9337 0.6968 0.5527; neighbours 1 C at 1.09 Å
H ×8 at 0.8244 0.8908 0.3885; neighbours 1 C at 1.09 Å
H ×8 at 0.8314 0.8016 0.4713; neighbours 1 C at 1.09 Å
H ×8 at 0.8308 0.6875 0.3976; neighbours 1 C at 1.09 Å
C ×8 at 0.8802 0.6257 0.0861; neighbours 3 H at 1.08 Å, 1 N at 1.46 Å
C ×8 at 0.8402 0.6365 0.1822; neighbours 3 H at 1.08 Å, 1 N at 1.46 Å
C ×8 at 0.9830 0.2449 0.2999; neighbours 3 H at 1.08 Å, 1 N at 1.46 Å
C ×8 at 0.8425 0.3220 0.3217; neighbours 2 H at 1.08 Å, 2 Cl at 1.77 Å
C ×8 at 0.8305 0.0290 0.1150; neighbours 2 H at 1.08 Å, 2 Cl at 1.77 Å
C ×8 at 0.9470 0.6865 0.5072; neighbours 3 H at 1.09 Å, 1 N at 1.48 Å
C ×8 at 0.8451 0.7966 0.4259; neighbours 3 H at 1.09 Å, 1 N at 1.48 Å
N ×8 at 0.9402 0.7438 0.2006; neighbours 1 N at 1.27 Å, 2 V at 1.92 Å
N ×8 at 0.8909 0.6726 0.1598; neighbours 1 N at 1.27 Å, 2 C at 1.46 Å
N ×4 at 0.0000 0.0086 0.2500; neighbours 1 N at 1.26 Å, 2 V at 1.93 Å
N ×4 at 0.0000 0.1537 0.2500; neighbours 1 N at 1.26 Å, 2 C at 1.46 Å
N ×8 at 0.9143 0.8085 0.4542; neighbours 2 H at 1.03 Å, 2 C at 1.48 Å
Cl ×8 at 0.9587 0.6048 0.3511; neighbours 1 V at 2.44 Å
Cl ×8 at 0.0385 0.9356 0.4206; neighbours 1 V at 2.49 Å
Cl ×8 at 0.8892 0.9502 0.2963; neighbours 1 V at 2.43 Å
Cl ×8 at 0.8645 0.2659 0.4133; neighbours 1 C at 1.77 Å
Cl ×8 at 0.7653 0.3966 0.2822; neighbours 1 C at 1.77 Å
Cl ×8 at 0.8304 0.2321 0.1240; neighbours 1 C at 1.78 Å
Cl ×8 at 0.7671 0.9669 0.0352; neighbours 1 C at 1.77 Å
Volume 467.8 Å³ per formula unit, formation energy -0.322 eV/atom

Ba6Co6O16F
Space group Amm2 (No. 38), 58 atoms in the conventional cell
Cell: a = 14.191 Å, b = 5.656 Å, c = 9.767 Å
Ba ×2 at 0.0000 0.5000 0.4961; neighbours 12 O at 2.82–3.03 Å
Ba ×2 at 0.5000 0.5000 0.1910; neighbours 1 F at 2.66 Å, 8 O at 2.81–3.01 Å
Ba ×4 at 0.1466 0.5000 0.8307; neighbours 12 O at 2.73–3.32 Å
Ba ×4 at 0.3098 0.5000 0.5038; neighbours 9 O at 2.68–2.88 Å, 1 F at 2.73 Å
Co ×4 at 0.2552 0.5000 0.1692; neighbours 6 O at 1.89–1.95 Å, 1 Co at 2.44 Å
Co ×4 at 0.3767 0.5000 0.8373; neighbours 4 O at 1.79 Å
Co ×4 at 0.0834 0.5000 0.1632; neighbours 6 O at 1.87–1.89 Å, 2 Co at 2.37–2.44 Å
O ×4 at 0.1661 0.5000 0.3127; neighbours 2 Co at 1.87 Å, 4 Ba at 2.76–2.96 Å
O ×8 at 0.1697 0.7193 0.0910; neighbours 2 Co at 1.88 Å, 4 Ba at 2.68–3.03 Å
O ×8 at 0.3300 0.2603 0.2549; neighbours 2 Co at 1.80–1.91 Å, 4 Ba at 2.80–3.08 Å
O ×4 at 0.3433 0.5000 0.0155; neighbours 2 Co at 1.80–1.95 Å, 4 Ba at 2.81–3.32 Å
O ×4 at 0.0000 0.7259 0.2375; neighbours 2 Co at 1.89 Å, 4 Ba at 2.75–2.83 Å
O ×2 at 0.0000 0.5000 0.0122; neighbours 2 Co at 1.89 Å, 4 Ba at 2.73–2.83 Å
O ×2 at 0.5000 0.5000 0.7968; neighbours 2 Co at 1.79 Å, 2 Ba at 3.01 Å
F ×2 at 0.5000 0.5000 0.4633; neighbours 3 Ba at 2.66–2.73 Å
Volume 392.0 Å³ per formula unit, formation energy -2.138 eV/atom

TbAl3Cl12
Space group P3_112 (No. 151), 48 atoms in the conventional cell
Cell: a = 10.352 Å, c = 15.406 Å
Tb ×3 at 0.6692 0.8346 0.0000; neighbours 8 Cl at 2.74–2.87 Å
Al ×3 at 0.4038 0.5962 0.8333; neighbours 4 Cl at 2.14 Å
Al ×6 at 0.7767 0.0820 0.6004; neighbours 4 Cl at 2.08–2.21 Å
Cl ×6 at 0.6542 0.1694 0.5439; neighbours 1 Al at 2.08 Å
Cl ×6 at 0.4635 0.9429 0.2809; neighbours 1 Al at 2.14 Å, 1 Tb at 2.82 Å
Cl ×6 at 0.8766 0.6845 0.2754; neighbours 1 Al at 2.20 Å, 1 Tb at 2.74 Å
Cl ×6 at 0.1728 0.0099 0.1979; neighbours 1 Al at 2.21 Å, 1 Tb at 2.74 Å
Cl ×6 at 0.3246 0.8325 0.4851; neighbours 1 Al at 2.14 Å, 1 Tb at 2.87 Å
Cl ×6 at 0.6722 0.8207 0.3812; neighbours 1 Al at 2.09 Å
Volume 476.6 Å³ per formula unit, formation energy -2.018 eV/atom

As2Se
Space group Cm (No. 8), 12 atoms in the conventional cell
Cell: a = 9.314 Å, b = 6.600 Å, c = 6.125 Å, β = 130.51 °
As ×2 at 0.2271 0.0000 0.2646; neighbours 1 Se at 2.42 Å, 2 As at 2.50 Å
As ×2 at 0.7189 0.0000 0.8729; neighbours 1 Se at 2.47 Å, 2 As at 2.50 Å
As ×4 at 0.5164 0.7427 0.8597; neighbours 1 Se at 2.43 Å, 2 As at 2.50 Å
Se ×2 at 0.0177 0.5000 0.3451; neighbours 2 As at 2.42–2.47 Å
Se ×2 at 0.0037 0.0000 0.5481; neighbours 2 As at 2.43 Å
Volume 71.6 Å³ per formula unit, formation energy 0.007 eV/atom